Relaxed crystal structures (computed, ±0.9 kcal/mol per atom)

KTh2F9
Space group Pnma (No. 62), 48 atoms in the conventional cell
Cell: a = 8.808 Å, b = 11.583 Å, c = 7.122 Å
K ×4 at 0.0350 0.7500 0.6464; neighbours 10 F at 2.64–3.27 Å
Th ×8 at 0.1743 0.5500 0.1546; neighbours 9 F at 2.32–2.42 Å
F ×8 at 0.4348 0.5801 0.1993; neighbours 2 Th at 2.34–2.38 Å, 1 K at 3.27 Å
F ×8 at 0.0038 0.0991 0.0765; neighbours 2 Th at 2.34 Å, 1 K at 2.66 Å
F ×8 at 0.2075 0.5963 0.4742; neighbours 2 Th at 2.36 Å, 1 K at 2.64 Å
F ×4 at 0.1742 0.7500 0.1654; neighbours 2 Th at 2.32 Å
F ×8 at 0.2147 0.1075 0.3585; neighbours 2 Th at 2.36–2.42 Å, 2 K at 2.75–3.14 Å
Volume 181.7 Å³ per formula unit, formation energy -1171 kcal/mol

KTiF4
Space group C2/m (No. 12), 24 atoms in the conventional cell
Cell: a = 13.894 Å, b = 4.009 Å, c = 8.436 Å, β = 119.84 °
K ×4 at 0.6913 0.0000 0.6537; neighbours 7 F at 2.61–3.35 Å
Ti ×4 at 0.5076 0.5000 0.1962; neighbours 6 F at 1.86–2.05 Å
F ×4 at 0.6040 0.5000 0.0790; neighbours 2 Ti at 2.02–2.05 Å, 1 K at 2.61 Å
F ×4 at 0.3916 0.5000 0.2474; neighbours 1 Ti at 1.86 Å, 2 K at 2.64 Å
F ×4 at 0.8580 0.0000 0.5766; neighbours 1 Ti at 1.90 Å, 3 K at 2.63–2.70 Å
F ×4 at 0.5097 0.0000 0.2042; neighbours 2 Ti at 2.01 Å, 1 K at 3.35 Å
Volume 101.9 Å³ per formula unit, formation energy -478 kcal/mol

K3TiF6
Space group I4/mmm (No. 139), 20 atoms in the conventional cell
Cell: a = 6.274 Å, c = 8.705 Å
K ×4 at 0.5000 0.0000 0.7500; neighbours 12 F at 3.12–3.15 Å
K ×2 at 0.0000 0.0000 0.5000; neighbours 6 F at 2.44 Å
Ti ×2 at 0.5000 0.5000 0.5000; neighbours 6 F at 1.91–1.98 Å
F ×4 at 0.5000 0.5000 0.7191; neighbours 1 Ti at 1.91 Å, 5 K at 2.44–3.15 Å
F ×8 at 0.7764 0.7764 0.0000; neighbours 1 Ti at 1.98 Å, 5 K at 2.45–3.12 Å
Volume 171.3 Å³ per formula unit, formation energy -756 kcal/mol

K2TiF5
Space group Pbcn (No. 60), 128 atoms in the conventional cell
Cell: a = 7.374 Å, b = 12.819 Å, c = 20.696 Å
K ×4 at 0.5000 0.9302 0.7500; neighbours 9 F at 2.60–3.09 Å
K ×8 at 0.5189 0.7320 0.5069; neighbours 10 F at 2.58–3.09 Å
K ×4 at 0.5000 0.4708 0.7500; neighbours 11 F at 2.62–3.23 Å
K ×8 at 0.8464 0.4871 0.5834; neighbours 10 F at 2.66–3.14 Å
K ×8 at 0.1476 0.7162 0.6651; neighbours 11 F at 2.61–3.21 Å
Ti ×8 at 0.6672 0.7026 0.6715; neighbours 6 F at 1.89–2.05 Å
Ti ×8 at 0.3288 0.5010 0.5780; neighbours 6 F at 1.88–2.05 Å
F ×8 at 0.2274 0.6258 0.5405; neighbours 1 Ti at 1.93 Å, 4 K at 2.58–2.99 Å
F ×8 at 0.7949 0.5850 0.7056; neighbours 1 Ti at 1.91 Å, 5 K at 2.66–3.21 Å
F ×8 at 0.1619 0.4128 0.5292; neighbours 1 Ti at 1.95 Å, 4 K at 2.66–3.09 Å
F ×8 at 0.8059 0.8056 0.7220; neighbours 1 Ti at 1.97 Å, 4 K at 2.62–3.01 Å
F ×8 at 0.8260 0.7024 0.5958; neighbours 1 Ti at 1.96 Å, 4 K at 2.69–2.94 Å
F ×8 at 0.5127 0.8073 0.6387; neighbours 1 Ti at 1.89 Å, 4 K at 2.78–2.99 Å
F ×8 at 0.4640 0.3902 0.6124; neighbours 1 Ti at 1.88 Å, 4 K at 2.62–3.14 Å
F ×8 at 0.1671 0.5138 0.6522; neighbours 1 Ti at 1.95 Å, 4 K at 2.60–3.23 Å
F ×4 at 0.5000 0.6895 0.7500; neighbours 2 Ti at 2.05 Å, 4 K at 2.80–3.16 Å
F ×4 at 0.5000 0.5000 0.5000; neighbours 2 Ti at 2.05 Å, 4 K at 2.98–3.09 Å
F ×8 at 0.5086 0.5975 0.6239; neighbours 2 Ti at 2.04 Å, 4 K at 2.97–3.18 Å
Volume 122.3 Å³ per formula unit, formation energy -625 kcal/mol

KTiF4
Space group C2/m (No. 12), 24 atoms in the conventional cell
Cell: a = 12.779 Å, b = 8.395 Å, c = 4.011 Å, β = 107.78 °
K ×4 at 0.6898 0.0000 0.6850; neighbours 7 F at 2.54–3.41 Å
Ti ×4 at 0.5000 0.3072 0.0000; neighbours 6 F at 1.88–2.03 Å
F ×4 at 0.1012 0.0000 0.0984; neighbours 2 Ti at 2.03 Å, 1 K at 2.54 Å
F ×8 at 0.3725 0.1799 0.8755; neighbours 1 Ti at 1.88 Å, 2 K at 2.62 Å
F ×4 at 0.5000 0.2993 0.5000; neighbours 2 Ti at 2.01 Å, 2 K at 3.41 Å
Volume 102.4 Å³ per formula unit, formation energy -477 kcal/mol

KTiF4
Space group Pmmn (No. 59), 24 atoms in the conventional cell, origin choice 2
Cell: a = 8.400 Å, b = 12.181 Å, c = 4.010 Å
K ×4 at 0.7500 0.9396 0.2467; neighbours 7 F at 2.55–3.42 Å
Ti ×4 at 0.5573 0.2500 0.2535; neighbours 6 F at 1.88–2.03 Å
F ×4 at 0.7500 0.3512 0.2536; neighbours 2 Ti at 2.03 Å, 1 K at 2.55 Å
F ×8 at 0.4298 0.1227 0.2532; neighbours 1 Ti at 1.88 Å, 2 K at 2.62 Å
F ×4 at 0.0495 0.7500 0.2465; neighbours 2 Ti at 2.01 Å, 2 K at 3.42 Å
Volume 102.6 Å³ per formula unit, formation energy -477 kcal/mol

K2TiF5
Space group Pnma (No. 62), 32 atoms in the conventional cell
Cell: a = 5.929 Å, b = 7.535 Å, c = 10.681 Å
K ×4 at 0.0145 0.2500 0.1414; neighbours 9 F at 2.73–2.88 Å
K ×4 at 0.0816 0.7500 0.2014; neighbours 10 F at 2.66–3.34 Å
Ti ×4 at 0.5000 0.5000 0.0000; neighbours 6 F at 1.90–2.02 Å
F ×8 at 0.7834 0.5673 0.0674; neighbours 1 Ti at 1.90 Å, 4 K at 2.66–3.07 Å
F ×8 at 0.6243 0.5271 0.8280; neighbours 1 Ti at 1.99 Å, 4 K at 2.73–2.77 Å
F ×4 at 0.6223 0.2500 0.9927; neighbours 2 Ti at 2.02 Å, 3 K at 2.72–3.34 Å
Volume 119.3 Å³ per formula unit, formation energy -624 kcal/mol

K3TlF6
Space group Fm-3m (No. 225), 40 atoms in the conventional cell
Cell: a = 9.145 Å
K ×8 at 0.2500 0.2500 0.7500; neighbours 12 F at 3.24 Å
K ×4 at 0.5000 0.0000 0.0000; neighbours 6 F at 2.45 Å
Tl ×4 at 0.5000 0.0000 0.5000; neighbours 6 F at 2.13 Å
F ×24 at 0.2325 0.0000 0.0000; neighbours 1 Tl at 2.13 Å, 5 K at 2.45–3.24 Å
Volume 191.2 Å³ per formula unit, formation energy -589 kcal/mol